# Crystal structures (calculated, ±0.05 eV per atom)

Na2SnCSO7
Space group P2_1/m (No. 11), 24 atoms in the conventional cell
Cell: a = 5.373 Å, b = 6.919 Å, c = 9.343 Å, β = 90.63 °
Na ×4 at 0.2307 0.4918 0.8040; neighbours 5 O at 2.30–2.43 Å
Sn ×2 at 0.7043 0.7500 0.6108; neighbours 5 O at 2.20–2.52 Å
C ×2 at 0.7230 0.7500 0.8962; neighbours 3 O at 1.24–1.31 Å
S ×2 at 0.7405 0.2500 0.6237; neighbours 4 O at 1.46–1.49 Å
O ×2 at 0.2769 0.2500 0.9709; neighbours 1 C at 1.24 Å, 2 Na at 2.30 Å
O ×2 at 0.5172 0.7500 0.8193; neighbours 1 C at 1.31 Å, 1 Sn at 2.20 Å, 2 Na at 2.36 Å
O ×2 at 0.9268 0.7500 0.8205; neighbours 1 C at 1.31 Å, 1 Sn at 2.28 Å, 2 Na at 2.43 Å
O ×4 at 0.6012 0.0778 0.6722; neighbours 1 S at 1.48 Å, 1 Na at 2.40 Å, 1 Sn at 2.41 Å
O ×2 at 0.2519 0.7500 0.5353; neighbours 1 S at 1.49 Å, 1 Sn at 2.52 Å
O ×2 at 0.9920 0.2500 0.6843; neighbours 1 S at 1.46 Å, 2 Na at 2.38 Å
Volume 173.7 Å³ per formula unit, formation energy -21.50 eV per formula unit

---

Li4Co2MnO7
Space group Cm (No. 8), 56 atoms in the conventional cell
Cell: a = 28.626 Å, b = 2.820 Å, c = 5.739 Å, β = 96.67 °
Li ×2 at 0.5758 0.0000 0.7758; neighbours 6 O at 2.00–2.35 Å
Li ×2 at 0.7113 0.0000 0.3642; neighbours 6 O at 1.96–2.24 Å
Li ×2 at 0.8556 0.0000 0.9269; neighbours 6 O at 2.02–2.11 Å
Li ×2 at 0.6465 0.5000 0.0693; neighbours 6 O at 1.99–2.41 Å
Li ×2 at 0.7866 0.5000 0.6408; neighbours 6 O at 1.98–2.12 Å
Li ×2 at 0.9251 0.5000 0.2167; neighbours 6 O at 1.99–2.14 Å
Li ×2 at 0.5021 0.5000 0.4980; neighbours 6 O at 1.91–2.24 Å
Li ×2 at 0.6443 0.5000 0.5808; neighbours 6 O at 2.00–2.13 Å
Mn ×2 at 0.9977 0.0000 0.0001; neighbours 6 O at 1.83–1.97 Å
Mn ×2 at 0.7140 0.0000 0.8537; neighbours 6 O at 1.77–2.02 Å
Co ×2 at 0.7869 0.5000 0.1437; neighbours 6 O at 1.91 Å
Co ×2 at 0.9260 0.5000 0.7114; neighbours 6 O at 1.90–1.92 Å
Co ×2 at 0.5809 0.0000 0.3039; neighbours 6 O at 1.76–2.46 Å
Co ×2 at 0.8564 0.0000 0.4278; neighbours 6 O at 1.90 Å
O ×2 at 0.9934 0.5000 0.7682; neighbours 1 Co at 1.92 Å, 2 Mn at 1.93 Å, 3 Li at 2.13–2.35 Å
O ×2 at 0.6425 0.0000 0.3131; neighbours 1 Co at 1.76 Å, 5 Li at 1.96–2.08 Å
O ×2 at 0.7848 0.0000 0.9160; neighbours 2 Co at 1.92 Å, 1 Mn at 2.02 Å, 3 Li at 2.02–2.12 Å
O ×2 at 0.5619 0.5000 0.0391; neighbours 1 Mn at 1.83 Å, 2 Co at 2.10 Å, 3 Li at 2.14–2.41 Å
O ×2 at 0.7175 0.5000 0.6351; neighbours 2 Mn at 1.90 Å, 4 Li at 1.98–2.09 Å
O ×2 at 0.8540 0.5000 0.2004; neighbours 3 Co at 1.91 Å, 3 Li at 2.03–2.11 Å
O ×2 at 0.9237 0.0000 0.4856; neighbours 3 Co at 1.91 Å, 3 Li at 2.09–2.24 Å
O ×2 at 0.6517 0.0000 0.8292; neighbours 1 Mn at 1.77 Å, 5 Li at 1.99–2.16 Å
O ×2 at 0.7895 0.0000 0.3708; neighbours 3 Co at 1.90 Å, 3 Li at 2.10–2.24 Å
O ×2 at 0.9286 0.0000 0.9399; neighbours 2 Co at 1.92 Å, 1 Mn at 1.97 Å, 3 Li at 2.08–2.14 Å
O ×2 at 0.7199 0.5000 0.0891; neighbours 1 Co at 1.91 Å, 2 Mn at 1.95 Å, 3 Li at 2.09–2.15 Å
O ×2 at 0.8592 0.5000 0.6557; neighbours 3 Co at 1.90–1.92 Å, 3 Li at 2.07–2.11 Å
O ×2 at 0.9947 0.5000 0.2178; neighbours 2 Mn at 1.89 Å, 3 Li at 1.99–2.13 Å, 1 Co at 2.46 Å
O ×2 at 0.5694 0.5000 0.5270; neighbours 4 Li at 1.91–2.13 Å, 2 Co at 1.96 Å
Volume 115.0 Å³ per formula unit, formation energy -26.52 eV per formula unit

---

MoTeS
Space group P3m1 (No. 156), 12 atoms in the conventional cell
Cell: a = 3.318 Å, c = 35.490 Å
Te ×1 at 0.0000 0.0000 0.7150; neighbours 3 Mo at 2.68 Å
Te ×1 at 0.3333 0.6667 0.4067; neighbours 3 Mo at 2.68 Å
Te ×1 at 0.3333 0.6667 0.5127; neighbours 3 Mo at 2.68 Å
Te ×1 at 0.0000 0.0000 0.6092; neighbours 3 Mo at 2.69 Å
Mo ×1 at 0.0000 0.0000 0.1063; neighbours 6 S at 2.44 Å
Mo ×1 at 0.0000 0.0000 0.4597; neighbours 6 Te at 2.68 Å, 6 Mo at 3.32 Å
Mo ×1 at 0.3333 0.6667 0.2748; neighbours 6 S at 2.44 Å
Mo ×1 at 0.3333 0.6667 0.6622; neighbours 6 Te at 2.68 Å, 6 Mo at 3.32 Å
S ×1 at 0.0000 0.0000 0.3174; neighbours 3 Mo at 2.44 Å
S ×1 at 0.3333 0.6667 0.0637; neighbours 3 Mo at 2.44 Å
S ×1 at 0.3333 0.6667 0.1489; neighbours 3 Mo at 2.44 Å
S ×1 at 0.0000 0.0000 0.2322; neighbours 3 Mo at 2.44 Å
Volume 84.6 Å³ per formula unit, formation energy -1.64 eV per formula unit

---

Sc2PtCd
Space group P4/mmm (No. 123), 4 atoms in the conventional cell
Cell: a = 4.709 Å, c = 3.427 Å
Sc ×2 at 0.5000 0.0000 0.0000; neighbours 4 Cd at 2.91 Å, 4 Pt at 2.91 Å, 6 Sc at 3.33–3.43 Å
Cd ×1 at 0.5000 0.5000 0.5000; neighbours 8 Sc at 2.91 Å, 4 Pt at 3.33 Å, 2 Cd at 3.43 Å
Pt ×1 at 0.0000 0.0000 0.5000; neighbours 8 Sc at 2.91 Å, 4 Cd at 3.33 Å
Volume 76.0 Å³ per formula unit, formation energy -2.89 eV per formula unit
Same arrangement of atoms: Zr2TcNi, Mg2AuHg, BeTi2Mo, Sc2CuAg